Relaxed crystal structure (computed, from a machine-learned potential, ±0.03 eV/atom)

AgYSe2
Space group P1 (No. 1), 8 atoms in the conventional cell
Cell: a = 5.660 Å, b = 5.661 Å, c = 7.152 Å, α = 113.28 °, β = 113.23 °, γ = 90.00 °
Y ×1 at 0.9998 0.9985 0.9982; neighbours 6 Se at 2.83 Å
Y ×1 at 0.7480 0.2491 0.4973; neighbours 6 Se at 2.83 Å
Ag ×1 at 0.5042 0.5082 0.0052; neighbours 6 Se at 2.82–3.14 Å
Ag ×1 at 0.2549 0.7448 0.4965; neighbours 6 Se at 2.82–3.10 Å
Se ×1 at 0.2383 0.2358 0.4760; neighbours 3 Ag at 2.83–3.14 Å, 3 Y at 2.83 Å
Se ×1 at 0.7642 0.7600 0.5197; neighbours 3 Ag at 2.82–3.05 Å, 3 Y at 2.83 Å
Se ×1 at 0.5104 0.0130 0.0190; neighbours 3 Ag at 2.82–3.10 Å, 3 Y at 2.83 Å
Se ×1 at 0.9888 0.4878 0.9754; neighbours 3 Y at 2.83 Å, 3 Ag at 2.83–3.09 Å
Volume 95.0 Å³ per formula unit, formation energy -1.413 eV/atom